# Crystal structures (computed, ±0.05 eV per atom)

GdOsB2
Space group Pnma (No. 62), 16 atoms in the conventional cell
Cell: a = 5.904 Å, b = 5.321 Å, c = 6.392 Å
Gd ×4; neighbours 8 B at 2.62–2.94 Å, 7 Os at 2.96–3.47 Å, 4 Gd at 3.15–3.39 Å
B ×8; neighbours 2 B at 1.79–1.88 Å, 3 Os at 2.25–2.29 Å, 4 Gd at 2.62–2.94 Å
Os ×4; neighbours 6 B at 2.25–2.29 Å, 7 Gd at 2.96–3.47 Å, 2 Os at 3.07 Å
Volume 50.2 Å³ per formula unit, formation energy -2.08 eV per formula unit

---

Li4Fe7P6O24
Space group Cm (No. 8), 82 atoms in the conventional cell
Cell: a = 10.966 Å, b = 13.778 Å, c = 6.422 Å, β = 104.98 °
Li ×2; neighbours 5 O at 1.90–2.48 Å
Li ×4; neighbours 4 O at 2.01–2.05 Å
Li ×2; neighbours 5 O at 1.90–2.43 Å
Fe ×4; neighbours 6 O at 2.00–2.44 Å
Fe ×4; neighbours 4 O at 1.99–2.09 Å
Fe ×2; neighbours 6 O at 2.05–2.14 Å
Fe ×4; neighbours 6 O at 2.00–2.43 Å
P ×4; neighbours 4 O at 1.52–1.55 Å
P ×2; neighbours 4 O at 1.52–1.56 Å
P ×2; neighbours 4 O at 1.51–1.56 Å
P ×4; neighbours 4 O at 1.52–1.55 Å
O ×4; neighbours 1 P at 1.56 Å, 2 Fe at 1.99–2.10 Å
O ×2; neighbours 1 P at 1.52 Å, 1 Li at 1.90 Å, 1 Fe at 2.14 Å
O ×4; neighbours 1 P at 1.54 Å, 2 Fe at 2.08–2.16 Å
O ×4; neighbours 1 P at 1.55 Å, 2 Fe at 2.05–2.11 Å, 1 Li at 2.43 Å
O ×4; neighbours 1 P at 1.55 Å, 1 Li at 2.05 Å, 2 Fe at 2.09–2.43 Å
O ×2; neighbours 1 P at 1.52 Å, 2 Li at 2.02 Å
O ×2; neighbours 1 P at 1.52 Å, 2 Li at 2.01 Å
O ×4; neighbours 1 P at 1.55 Å, 2 Fe at 2.05–2.11 Å, 1 Li at 2.48 Å
O ×4; neighbours 1 P at 1.55 Å, 1 Li at 2.04 Å, 2 Fe at 2.09–2.44 Å
O ×4; neighbours 1 P at 1.52 Å, 1 Fe at 2.00 Å, 1 Li at 2.23 Å
O ×2; neighbours 1 P at 1.51 Å, 1 Li at 1.90 Å, 1 Fe at 2.14 Å
O ×4; neighbours 1 P at 1.54 Å, 2 Fe at 2.08–2.16 Å
O ×4; neighbours 1 P at 1.56 Å, 2 Fe at 1.99–2.10 Å
O ×4; neighbours 1 P at 1.52 Å, 1 Fe at 2.00 Å, 1 Li at 2.25 Å
Volume 468.7 Å³ per formula unit, formation energy -92.54 eV per formula unit

---

La2MnRuO6
Space group P2_1/c (No. 14), 20 atoms in the conventional cell
Cell: a = 5.577 Å, b = 5.743 Å, c = 9.618 Å, β = 125.09 °
La ×4; neighbours 10 O at 2.40–3.37 Å
Mn ×2; neighbours 6 O at 2.08–2.12 Å
Ru ×2; neighbours 6 O at 1.98–2.03 Å
O ×4; neighbours 1 Ru at 2.03 Å, 1 Mn at 2.12 Å, 3 La at 2.42–2.76 Å
O ×4; neighbours 1 Ru at 2.01 Å, 1 Mn at 2.12 Å, 3 La at 2.43–2.76 Å
O ×4; neighbours 1 Ru at 1.98 Å, 1 Mn at 2.08 Å, 4 La at 2.40–3.37 Å
Volume 126.0 Å³ per formula unit, formation energy -26.75 eV per formula unit

---

Li32Mn5Cr11O48
Space group C2 (No. 5), 192 atoms in the conventional cell
Cell: a = 4.944 Å, b = 8.482 Å, c = 37.658 Å, β = 91.84 °
Li ×4; neighbours 6 O at 2.01–2.17 Å
Li ×4; neighbours 6 O at 1.99–2.18 Å
Li ×2; neighbours 6 O at 2.02–2.08 Å
Li ×4; neighbours 6 O at 2.01–2.09 Å
Li ×4; neighbours 6 O at 2.02–2.17 Å
Li ×4; neighbours 6 O at 2.04–2.09 Å
Li ×4; neighbours 6 O at 2.03–2.13 Å
Li ×4; neighbours 6 O at 2.01–2.17 Å
Li ×4; neighbours 6 O at 2.03–2.23 Å
Li ×4; neighbours 6 O at 2.02–2.08 Å
Li ×4; neighbours 6 O at 1.99–2.15 Å
Li ×4; neighbours 6 O at 2.02–2.17 Å
Li ×4; neighbours 6 O at 2.02–2.20 Å
Li ×4; neighbours 6 O at 2.00–2.19 Å
Li ×4; neighbours 6 O at 2.03–2.19 Å
Li ×2; neighbours 6 O at 2.05–2.07 Å
Li ×4; neighbours 6 O at 2.01–2.22 Å
Mn ×4; neighbours 6 O at 1.88–1.91 Å
Mn ×4; neighbours 6 O at 1.88–1.91 Å
Mn ×2; neighbours 6 O at 1.88–1.91 Å
Cr ×4; neighbours 6 O at 1.84–1.96 Å
Cr ×4; neighbours 6 O at 1.85–1.95 Å
Cr ×2; neighbours 6 O at 1.84–1.96 Å
Cr ×4; neighbours 6 O at 1.84–1.96 Å
Cr ×4; neighbours 6 O at 1.85–1.95 Å
Cr ×2; neighbours 6 O at 1.85–1.95 Å
Cr ×2; neighbours 6 O at 1.84–1.96 Å
O ×4; neighbours 1 Cr at 1.85 Å, 1 Mn at 1.91 Å, 4 Li at 2.03–2.19 Å
O ×4; neighbours 1 Cr at 1.85 Å, 1 Mn at 1.91 Å, 4 Li at 2.03–2.17 Å
O ×4; neighbours 1 Mn at 1.90 Å, 1 Cr at 1.94 Å, 4 Li at 2.01–2.09 Å
O ×4; neighbours 2 Cr at 1.94 Å, 4 Li at 2.02–2.09 Å
O ×4; neighbours 2 Cr at 1.87–1.96 Å, 4 Li at 1.99–2.09 Å
O ×4; neighbours 1 Mn at 1.91 Å, 1 Cr at 1.94 Å, 4 Li at 2.00–2.11 Å
O ×4; neighbours 1 Mn at 1.91 Å, 1 Cr at 1.94 Å, 4 Li at 1.99–2.10 Å
O ×4; neighbours 2 Cr at 1.87–1.96 Å, 4 Li at 1.99–2.12 Å
O ×4; neighbours 1 Mn at 1.88 Å, 1 Cr at 1.95 Å, 4 Li at 2.01–2.13 Å
O ×4; neighbours 1 Mn at 1.91 Å, 1 Cr at 1.94 Å, 4 Li at 2.01–2.08 Å
O ×4; neighbours 1 Mn at 1.88 Å, 1 Cr at 1.95 Å, 4 Li at 2.02–2.11 Å
O ×4; neighbours 2 Cr at 1.90–1.95 Å, 4 Li at 2.04–2.19 Å
O ×4; neighbours 1 Mn at 1.89 Å, 1 Cr at 1.95 Å, 4 Li at 2.00–2.12 Å
O ×4; neighbours 2 Cr at 1.84–1.96 Å, 4 Li at 2.02–2.17 Å
O ×4; neighbours 1 Cr at 1.85 Å, 1 Mn at 1.91 Å, 4 Li at 2.03–2.22 Å
O ×4; neighbours 2 Cr at 1.91–1.95 Å, 4 Li at 2.04–2.12 Å
O ×4; neighbours 2 Cr at 1.84–1.96 Å, 4 Li at 2.03–2.17 Å
O ×4; neighbours 1 Mn at 1.88 Å, 1 Cr at 1.95 Å, 4 Li at 2.01–2.15 Å
O ×4; neighbours 2 Cr at 1.84–1.95 Å, 4 Li at 2.04–2.23 Å
O ×4; neighbours 1 Cr at 1.85 Å, 1 Mn at 1.91 Å, 4 Li at 2.04–2.17 Å
O ×4; neighbours 1 Mn at 1.88 Å, 1 Cr at 1.95 Å, 4 Li at 2.01–2.13 Å
O ×4; neighbours 1 Cr at 1.85 Å, 1 Mn at 1.91 Å, 4 Li at 2.04–2.20 Å
O ×4; neighbours 2 Cr at 1.84–1.95 Å, 4 Li at 2.04–2.17 Å
O ×4; neighbours 1 Mn at 1.90 Å, 1 Cr at 1.94 Å, 4 Li at 2.02–2.08 Å
Volume 789.2 Å³ per formula unit, formation energy -213.64 eV per formula unit